# Crystal structure (computed, from a machine-learned potential, ±0.05 eV per atom)

### HfNi2Si2
Space group I4/mmm (No. 139), 10 atoms in the conventional cell
Cell: a = 3.723 Å, c = 9.654 Å
Hf ×2 at 0.5000 0.5000 0.5000; neighbours 8 Si at 2.87 Å, 8 Ni at 3.05 Å, 4 Hf at 3.72 Å
Si ×4 at 0.0000 0.0000 0.3814; neighbours 4 Ni at 2.25 Å, 1 Si at 2.29 Å, 4 Hf at 2.87 Å
Ni ×4 at 0.0000 0.5000 0.2500; neighbours 4 Si at 2.25 Å, 4 Ni at 2.63 Å, 4 Hf at 3.05 Å
Volume 66.9 Å³ per formula unit, formation energy -3.85 eV per formula unit
Same arrangement of atoms: YPd2Si2, BaMg2In2, KIn2Ga2, LuCr2Si2

# Crystal structures (±0.05 eV/atom)

Hf2Ni3Si4
Space group Cmce (No. 64), 36 atoms in the conventional cell
Cell: a = 5.174 Å, b = 13.624 Å, c = 6.815 Å
Hf ×8 at 0.5000 0.3957 0.5983; neighbours 8 Si at 2.77–3.04 Å, 7 Ni at 2.82–3.18 Å, 3 Hf at 3.14–3.31 Å
Si ×8 at 0.5000 0.3187 0.9765; neighbours 5 Ni at 2.36–2.48 Å, 4 Hf at 2.78–3.04 Å
Si ×8 at 0.7500 0.0607 0.7500; neighbours 3 Ni at 2.28–2.29 Å, 2 Si at 2.59 Å, 4 Hf at 2.77–2.79 Å
Ni ×8 at 0.2500 0.2279 0.7500; neighbours 5 Si at 2.28–2.36 Å, 2 Ni at 2.59 Å, 4 Hf at 2.82–3.18 Å
Ni ×4 at 0.0000 0.0000 0.0000; neighbours 6 Si at 2.29–2.48 Å, 6 Hf at 3.03–3.08 Å
Volume 120.1 Å³ per formula unit, formation energy -0.760 eV/atom

Hf5NiSn3
Space group P6_3/mcm (No. 193), 18 atoms in the conventional cell
Cell: a = 8.494 Å, c = 5.748 Å
Hf ×6 at 0.2557 0.0000 0.7500; neighbours 2 Ni at 2.60 Å, 5 Sn at 2.92–3.10 Å, 10 Hf at 3.52–3.76 Å
Hf ×4 at 0.3333 0.6667 0.5000; neighbours 8 Hf at 2.87–3.52 Å, 6 Sn at 2.99 Å
Ni ×2 at 0.0000 0.0000 0.5000; neighbours 6 Hf at 2.60 Å, 2 Ni at 2.87 Å
Sn ×6 at 0.6088 0.0000 0.7500; neighbours 9 Hf at 2.92–3.10 Å, 2 Sn at 3.42 Å
Volume 179.6 Å³ per formula unit, formation energy -0.561 eV/atom
Same arrangement of atoms: Hf5CoSn3, Ti5CuSn3, Zr5ZnPb3

HfNiSn
Space group F-43m (No. 216), 12 atoms in the conventional cell
Cell: a = 6.266 Å
Hf ×4 at 0.0000 0.5000 0.5000; neighbours 4 Sn at 2.71 Å, 6 Ni at 3.13 Å
Ni ×4 at 0.5000 0.0000 0.0000; neighbours 4 Sn at 2.71 Å, 6 Hf at 3.13 Å
Sn ×4 at 0.7500 0.7500 0.2500; neighbours 4 Hf at 2.71 Å, 4 Ni at 2.71 Å
Volume 61.5 Å³ per formula unit, formation energy 0.091 eV/atom
Same arrangement of atoms: CrFeTe, NbRhGe, MgCuBi, NbOsPb

HfNi2Sn
Space group Fm-3m (No. 225), 16 atoms in the conventional cell
Cell: a = 6.213 Å
Hf ×4 at 0.5000 0.0000 0.0000; neighbours 8 Ni at 2.69 Å, 6 Sn at 3.11 Å
Ni ×8 at 0.2500 0.2500 0.2500; neighbours 4 Sn at 2.69 Å, 4 Hf at 2.69 Å
Sn ×4 at 0.0000 0.5000 0.5000; neighbours 8 Ni at 2.69 Å, 6 Hf at 3.11 Å
Volume 60.0 Å³ per formula unit, formation energy -0.602 eV/atom
Same arrangement of atoms: DyCdHg2, NdHoIn2, SrCdHg2, Li2TlPb

Hf2TcNi
Space group Fm-3m (No. 225), 16 atoms in the conventional cell
Cell: a = 6.418 Å
Hf ×8 at 0.2500 0.7500 0.2500; neighbours 4 Ni at 2.78 Å, 4 Tc at 2.78 Å, 6 Hf at 3.21 Å
Tc ×4 at 0.0000 0.0000 0.5000; neighbours 8 Hf at 2.78 Å, 6 Ni at 3.21 Å
Ni ×4 at 0.0000 0.0000 0.0000; neighbours 8 Hf at 2.78 Å, 6 Tc at 3.21 Å
Volume 66.1 Å³ per formula unit, formation energy -0.504 eV/atom
Same arrangement of atoms: VMn2In, ScRh2Al, Mg2PdZn, CuAu2Al

HfTiNi2
Space group Pm (No. 6), 4 atoms in the conventional cell
Cell: a = 3.085 Å, b = 4.036 Å, c = 5.044 Å, β = 107.37 °
Hf ×1 at 0.6082 0.5000 0.3367; neighbours 7 Ni at 2.61–2.70 Å, 4 Hf at 3.09–4.04 Å, 6 Ti at 3.27–3.39 Å
Ti ×1 at 0.8875 0.0000 0.9033; neighbours 7 Ni at 2.59–2.70 Å, 2 Ti at 3.09 Å, 6 Hf at 3.27–3.39 Å
Ni ×1 at 0.1708 0.0000 0.4645; neighbours 4 Ni at 2.57–3.09 Å, 3 Ti at 2.61–2.70 Å, 4 Hf at 2.61 Å
Ni ×1 at 0.3334 0.5000 0.7955; neighbours 4 Ni at 2.57–3.09 Å, 4 Ti at 2.59 Å, 3 Hf at 2.61–2.70 Å
Volume 59.9 Å³ per formula unit, formation energy -0.412 eV/atom

Hf9W4Ni
Space group P6_3/mmc (No. 194), 28 atoms in the conventional cell
Cell: a = 8.682 Å, c = 8.429 Å
Hf ×12 at 0.1998 0.8002 0.4419; neighbours 1 Ni at 2.58 Å, 4 W at 2.92–3.07 Å, 9 Hf at 3.16–3.48 Å
Hf ×6 at 0.5420 0.4580 0.2500; neighbours 2 W at 2.90 Å, 1 Ni at 3.14 Å, 10 Hf at 3.19–3.25 Å
Ni ×2 at 0.3333 0.6667 0.2500; neighbours 9 Hf at 2.58–3.14 Å
W ×6 at 0.8888 0.1112 0.2500; neighbours 4 W at 2.69–2.90 Å, 8 Hf at 2.90–3.07 Å
W ×2 at 0.0000 0.0000 0.5000; neighbours 6 W at 2.69 Å, 6 Hf at 3.04 Å
Volume 275.1 Å³ per formula unit, formation energy -0.142 eV/atom
Same arrangement of atoms: Hf9W4B, Hf9Re4B, Zr9W4B, Zr9Mo4Fe

HfNi2Zn
Space group Fm-3m (No. 225), 16 atoms in the conventional cell
Cell: a = 6.036 Å
Hf ×4 at 0.5000 0.5000 0.5000; neighbours 8 Ni at 2.61 Å, 6 Zn at 3.02 Å, 12 Hf at 4.27 Å
Zn ×4 at 0.0000 0.0000 0.0000; neighbours 8 Ni at 2.61 Å, 6 Hf at 3.02 Å
Ni ×8 at 0.7500 0.7500 0.2500; neighbours 4 Zn at 2.61 Å, 4 Hf at 2.61 Å, 6 Ni at 3.02 Å
Volume 55.0 Å³ per formula unit, formation energy -0.458 eV/atom
Same arrangement of atoms: PmYRh2, PmPd2Sn, YPaRu2, UTc2Sn